Crystal structures (computed, ±0.05 eV per atom)

### Sr4Al6TeO12
Space group I-43m (No. 217), 46 atoms in the conventional cell
Cell: a = 9.355 Å
Sr ×8 at 0.7058 0.7058 0.7058; neighbours 6 O at 2.50–2.90 Å, 1 Te at 3.33 Å
Al ×12 at 0.7500 0.5000 0.0000; neighbours 4 O at 1.74 Å
Te ×2 at 0.5000 0.5000 0.5000; neighbours 4 Sr at 3.33 Å
O ×24 at 0.1566 0.5361 0.8434; neighbours 2 Al at 1.74 Å, 2 Sr at 2.50–2.90 Å
Volume 409.4 Å³ per formula unit, formation energy -77.15 eV per formula unit

### Tm2Sc3Si4
Space group Pnma (No. 62), 36 atoms in the conventional cell
Cell: a = 6.992 Å, b = 13.813 Å, c = 7.306 Å
Tm ×8 at 0.5096 0.9046 0.6767; neighbours 7 Si at 2.88–3.24 Å, 7 Sc at 3.38–3.85 Å, 4 Tm at 3.66–4.27 Å
Sc ×4 at 0.6617 0.2500 0.0044; neighbours 6 Si at 2.73–3.01 Å, 4 Sc at 3.18 Å, 4 Tm at 3.38 Å
Sc ×8 at 0.8294 0.3749 0.6759; neighbours 6 Si at 2.70–2.85 Å, 5 Sc at 3.18–3.66 Å, 5 Tm at 3.47–3.85 Å
Si ×4 at 0.5320 0.2500 0.6123; neighbours 1 Si at 2.52 Å, 6 Sc at 2.72–3.01 Å, 2 Tm at 3.02 Å
Si ×4 at 0.7868 0.2500 0.3686; neighbours 1 Si at 2.52 Å, 4 Sc at 2.78–2.85 Å, 4 Tm at 2.92–2.99 Å
Si ×8 at 0.6605 0.4612 0.9659; neighbours 1 Si at 2.54 Å, 4 Sc at 2.70–2.93 Å, 4 Tm at 2.88–3.24 Å
Volume 176.4 Å³ per formula unit, formation energy -7.83 eV per formula unit

### PbNd2Si2Se8
Space group Cc (No. 9), 52 atoms in the conventional cell
Cell: a = 15.812 Å, b = 9.312 Å, c = 10.456 Å, β = 118.34 °
Nd ×4 at 0.6568 0.9018 0.2507; neighbours 8 Se at 2.91–3.17 Å
Nd ×4 at 0.5005 0.4433 0.2437; neighbours 8 Se at 2.89–3.28 Å
Si ×4 at 0.4107 0.7358 0.9790; neighbours 4 Se at 2.25–2.29 Å
Si ×4 at 0.5897 0.2373 0.0206; neighbours 4 Se at 2.26–2.28 Å
Pb ×4 at 0.3339 0.9195 0.2585; neighbours 8 Se at 2.92–3.74 Å
Se ×4 at 0.4316 0.9547 0.0839; neighbours 1 Si at 2.26 Å, 2 Pb at 2.92–3.22 Å, 1 Nd at 3.17 Å
Se ×4 at 0.5621 0.6470 0.0567; neighbours 1 Si at 2.29 Å, 3 Nd at 3.02–3.19 Å
Se ×4 at 0.8258 0.0904 0.0480; neighbours 1 Si at 2.25 Å, 2 Nd at 2.89–2.99 Å, 1 Pb at 3.74 Å
Se ×4 at 0.5878 0.0071 0.9514; neighbours 1 Si at 2.26 Å, 2 Nd at 2.91–2.95 Å, 1 Pb at 3.60 Å
Se ×4 at 0.4407 0.3320 0.9289; neighbours 1 Si at 2.26 Å, 1 Pb at 2.94 Å, 2 Nd at 3.14–3.28 Å
Se ×4 at 0.1686 0.8730 0.9298; neighbours 1 Si at 2.28 Å, 2 Nd at 2.98–3.12 Å, 1 Pb at 3.21 Å
Se ×4 at 0.3320 0.7363 0.7319; neighbours 1 Si at 2.27 Å, 2 Nd at 3.10–3.14 Å, 1 Pb at 3.22 Å
Se ×4 at 0.6597 0.2399 0.2669; neighbours 1 Si at 2.27 Å, 2 Nd at 3.07–3.15 Å, 1 Pb at 3.26 Å
Volume 338.8 Å³ per formula unit, formation energy -15.52 eV per formula unit

### RbLa2C6N6ClO6
Space group P6_3/m (No. 176), 44 atoms in the conventional cell
Cell: a = 6.762 Å, c = 14.466 Å
Rb ×2 at 0.3333 0.6667 0.7500; neighbours 6 O at 2.94 Å, 6 N at 3.72 Å, 3 Cl at 3.90 Å
La ×4 at 0.6667 0.3333 0.5511; neighbours 6 O at 2.59–2.61 Å, 3 N at 2.73 Å, 1 Cl at 2.88 Å
C ×12 at 0.1678 0.2135 0.5965; neighbours 1 O at 1.29 Å, 2 N at 1.34 Å
N ×12 at 0.2222 0.0466 0.5998; neighbours 2 C at 1.34 Å, 1 La at 2.73 Å, 1 Rb at 3.72 Å
Cl ×2 at 0.6667 0.3333 0.7500; neighbours 2 La at 2.88 Å, 3 Rb at 3.90 Å
O ×12 at 0.3362 0.4168 0.5839; neighbours 1 C at 1.29 Å, 2 La at 2.59–2.61 Å, 1 Rb at 2.94 Å
Volume 286.4 Å³ per formula unit, formation energy -30.68 eV per formula unit

### Mg3Ta
Space group Pm-3m (No. 221), 4 atoms in the conventional cell
Cell: a = 4.273 Å
Mg ×3 at 0.0000 0.0000 0.5000; neighbours 4 Ta at 3.02 Å, 8 Mg at 3.02 Å
Ta ×1 at 0.5000 0.5000 0.5000; neighbours 12 Mg at 3.02 Å
Volume 78.0 Å³ per formula unit, formation energy 1.40 eV per formula unit

### SrBi3Cl3O4
Space group I4mm (No. 107), 22 atoms in the conventional cell
Cell: a = 3.903 Å, c = 26.783 Å
Sr ×2 at 0.0000 0.0000 0.3319; neighbours 4 O at 2.47 Å, 5 Cl at 3.05–3.36 Å
Bi ×2 at 0.0000 0.0000 0.0698; neighbours 4 O at 2.28 Å, 4 Cl at 3.12 Å
Bi ×2 at 0.5000 0.5000 0.4248; neighbours 4 O at 2.18 Å
Bi ×2 at 0.5000 0.5000 0.1623; neighbours 4 O at 2.34 Å, 5 Cl at 3.00–3.25 Å
Cl ×2 at 0.5000 0.5000 0.0153; neighbours 4 Bi at 3.12 Å
Cl ×2 at 0.0000 0.0000 0.2065; neighbours 4 Bi at 3.00 Å, 1 Sr at 3.36 Å
Cl ×2 at 0.5000 0.5000 0.2837; neighbours 4 Sr at 3.05 Å, 1 Bi at 3.25 Å
O ×4 at 0.5000 0.0000 0.1142; neighbours 4 Bi at 2.28–2.34 Å
O ×4 at 0.0000 0.5000 0.3886; neighbours 2 Bi at 2.18 Å, 2 Sr at 2.47 Å
Volume 204.0 Å³ per formula unit, formation energy -18.58 eV per formula unit

### In2Se3
Space group P6_5 (No. 170), 30 atoms in the conventional cell
Cell: a = 7.027 Å, c = 19.946 Å
In ×6 at 0.0089 0.6741 0.6323; neighbours 4 Se at 2.51–2.64 Å
In ×6 at 0.0113 0.6561 0.2977; neighbours 4 Se at 2.51–2.62 Å
Se ×6 at 0.6292 0.6239 0.6677; neighbours 3 In at 2.61–2.64 Å
Se ×6 at 0.6708 0.9804 0.1769; neighbours 2 In at 2.51 Å
Se ×6 at 0.7008 0.0221 0.5013; neighbours 3 In at 2.61–2.62 Å
Volume 142.1 Å³ per formula unit, formation energy -3.29 eV per formula unit

### TiFeCo2
Space group Fm-3m (No. 225), 16 atoms in the conventional cell
Cell: a = 5.826 Å
Ti ×4 at 0.0000 0.5000 0.5000; neighbours 8 Co at 2.52 Å, 6 Fe at 2.91 Å
Fe ×4 at 0.0000 0.0000 0.5000; neighbours 8 Co at 2.52 Å, 6 Ti at 2.91 Å
Co ×8 at 0.7500 0.7500 0.7500; neighbours 4 Fe at 2.52 Å, 4 Ti at 2.52 Å, 6 Co at 2.91 Å
Volume 49.4 Å³ per formula unit, formation energy -1.01 eV per formula unit